Relaxed crystal structures (computed, ±1.2 kcal/mol per atom)

Li3MnO2F2
Space group Cc (No. 9), 64 atoms in the conventional cell
Cell: a = 8.562 Å, b = 8.000 Å, c = 9.152 Å, β = 117.74 °
Li ×4 at 0.5789 0.1249 0.1314; neighbours 4 O at 2.01–2.28 Å, 2 F at 2.03–2.09 Å
Li ×4 at 0.9326 0.1274 0.3709; neighbours 3 F at 2.00–2.18 Å, 3 O at 2.00–2.23 Å
Li ×4 at 0.3097 0.8620 0.1249; neighbours 3 F at 1.98–2.11 Å, 3 O at 2.03–2.23 Å
Li ×4 at 0.6831 0.8781 0.3802; neighbours 2 O at 1.99–2.04 Å, 4 F at 2.01–2.10 Å
Li ×4 at 0.5524 0.6254 0.1248; neighbours 3 F at 1.98–2.08 Å, 3 O at 2.01–2.21 Å
Li ×4 at 0.4391 0.1181 0.3603; neighbours 4 F at 1.93–2.21 Å, 2 O at 2.04 Å
Mn ×4 at 0.8169 0.8808 0.1161; neighbours 4 O at 1.83–2.08 Å, 2 F at 2.07–2.28 Å, 1 Mn at 2.78 Å
Mn ×4 at 0.6927 0.3667 0.3762; neighbours 3 O at 1.86–1.89 Å, 3 F at 1.99–2.29 Å, 1 Mn at 2.78 Å
O ×4 at 0.5734 0.3757 0.1465; neighbours 2 Mn at 1.86–2.08 Å, 4 Li at 2.01–2.23 Å
O ×4 at 0.8137 0.1087 0.1251; neighbours 1 Mn at 1.83 Å, 5 Li at 1.99–2.05 Å
O ×4 at 0.3027 0.1401 0.1097; neighbours 2 Mn at 1.89–1.93 Å, 4 Li at 2.04–2.28 Å
O ×4 at 0.6871 0.1334 0.3798; neighbours 2 Mn at 1.87–1.92 Å, 4 Li at 2.02–2.14 Å
F ×4 at 0.9453 0.3766 0.3731; neighbours 5 Li at 1.93–2.09 Å, 1 Mn at 2.18 Å
F ×4 at 0.6920 0.6156 0.3817; neighbours 5 Li at 1.98–2.21 Å, 1 Mn at 1.99 Å
F ×4 at 0.5575 0.8724 0.1286; neighbours 5 Li at 1.98–2.18 Å, 1 Mn at 2.28 Å
F ×4 at 0.4228 0.3710 0.3708; neighbours 4 Li at 2.03–2.10 Å, 2 Mn at 2.07–2.29 Å
Volume 69.4 Å³ per formula unit, formation energy −478 kcal/mol

ErP2O10
Space group Pna2_1 (No. 33), 52 atoms in the conventional cell
Cell: a = 9.913 Å, b = 6.566 Å, c = 12.853 Å
Er ×4 at 0.9953 0.0597 0.7705; neighbours 7 O at 2.20–2.69 Å
P ×4 at 0.2317 0.7229 0.9085; neighbours 4 O at 1.48–1.63 Å, 1 P at 2.35 Å
P ×4 at 0.2459 0.7034 0.0906; neighbours 4 O at 1.48–1.62 Å, 1 P at 2.35 Å
O ×4 at 0.3105 0.8447 0.0005; neighbours 2 P at 1.62 Å
O ×4 at 0.1695 0.5782 0.9993; neighbours 2 P at 1.62 Å
O ×4 at 0.8257 0.8861 0.8391; neighbours 1 P at 1.48 Å, 1 Er at 2.21 Å
O ×4 at 0.6494 0.6820 0.1564; neighbours 1 P at 1.48 Å, 1 Er at 2.20 Å
O ×4 at 0.0621 0.3678 0.8207; neighbours 1 O at 1.34 Å, 1 Er at 2.22 Å
O ×4 at 0.4370 0.1340 0.1216; neighbours 1 O at 1.21 Å
O ×4 at 0.9645 0.3060 0.8858; neighbours 1 O at 1.34 Å, 1 Er at 2.21 Å
O ×4 at 0.5346 0.2246 0.1530; neighbours 1 O at 1.21 Å, 1 Er at 2.69 Å
O ×4 at 0.1291 0.8551 0.8590; neighbours 1 P at 1.48 Å, 1 Er at 2.20 Å
O ×4 at 0.3482 0.5782 0.1450; neighbours 1 P at 1.48 Å, 1 Er at 2.24 Å
Volume 209.1 Å³ per formula unit, formation energy −600 kcal/mol

Li2AuSb
Space group F-43m (No. 216), 16 atoms in the conventional cell
Cell: a = 6.481 Å
Li ×4 at 0.0000 0.0000 0.0000; neighbours 4 Li at 2.81 Å, 4 Sb at 2.81 Å, 6 Au at 3.24 Å
Li ×4 at 0.2500 0.2500 0.2500; neighbours 4 Au at 2.81 Å, 4 Li at 2.81 Å, 6 Sb at 3.24 Å
Sb ×4 at 0.7500 0.2500 0.2500; neighbours 4 Au at 2.81 Å, 10 Li at 2.81–3.24 Å
Au ×4 at 0.0000 0.5000 0.0000; neighbours 4 Sb at 2.81 Å, 10 Li at 2.81–3.24 Å
Volume 68.0 Å³ per formula unit, formation energy −50 kcal/mol